## Relaxed crystal structure (computed, ±0.05 eV per atom)

HfAl
Space group Cmcm (No. 63), 8 atoms in the conventional cell
Cell: a = 3.278 Å, b = 10.782 Å, c = 4.235 Å
Hf ×4 at 0.0000 0.1626 0.7500
Al ×4 at 0.0000 0.4293 0.7500
Volume 37.4 Å³ per formula unit, formation energy -0.92 eV per formula unit

* * *

## Relaxed crystal structures (±0.05 eV/atom)

Hf4Al3
Space group P6/mmm (No. 191), 7 atoms in the conventional cell
Cell: a = 5.331 Å, c = 5.390 Å
Hf ×2 at 0.0000 0.0000 0.2588; neighbours 8 Hf at 2.60–3.34 Å, 6 Al at 3.01 Å
Hf ×2 at 0.3333 0.6667 0.5000; neighbours 9 Hf at 3.08–3.34 Å, 6 Al at 3.10 Å
Al ×3 at 0.5000 0.0000 0.0000; neighbours 4 Al at 2.67 Å, 8 Hf at 3.01–3.10 Å
Volume 132.7 Å³ per formula unit, formation energy -0.429 eV/atom
Same arrangement of atoms: Zr4Al3

HfAl3
Space group Pm-3m (No. 221), 4 atoms in the conventional cell
Cell: a = 4.063 Å
Hf ×1 at 0.0000 0.0000 0.0000; neighbours 12 Al at 2.87 Å, 6 Hf at 4.06 Å
Al ×3 at 0.5000 0.5000 0.0000; neighbours 8 Al at 2.87 Å, 4 Hf at 2.87 Å
Volume 67.1 Å³ per formula unit, formation energy -0.406 eV/atom
Same arrangement of atoms: LuTl3, YAl3, ZrPt3, RbNp3